Isostructural J2IrAg, J = Tb, Dy, Ho and Lu, Fm-3m (No. 225) (computed, ±0.05 eV/atom)

| compound | a (Å) | shortest distance from J (Å) | energy of formation (eV/atom) |
| --- | --- | --- | --- |
| Tb2IrAg | 6.987 | 3.03 | -0.549 |
| Dy2IrAg | 6.948 | 3.01 | -0.582 |
| Ho2IrAg | 6.918 | 3.00 | -0.611 |
| Lu2IrAg | 6.817 | 2.95 | -0.639 |


Isostructural Ac2IrR, R = Cu, Ag and Au, Fm-3m (No. 225) (±0.07 eV per atom)

compound	a (Å)	volume per formula unit (Å³)	R–Ac distance (Å)	formation energy (eV per formula unit)
Ac2IrCu	7.413	101.9	3.21	-1.12
Ac2IrAg	7.540	107.2	3.26	-1.26
Ac2IrAu	7.510	105.9	3.25	-2.14


Isostructural G2IrCu, G = La, Nd, Pm, Sm and Tb, Fm-3m (No. 225) (±1.2 kcal/mol per atom)

compound,a (Å),volume per formula unit (Å³),shortest distance from G (Å),energy of formation (kcal/mol)
La2IrCu,7.183,92.7,3.11,-33
Nd2IrCu,7.008,86.1,3.03,-43
Pm2IrCu,6.969,84.6,3.02,-44
Sm2IrCu,6.937,83.5,3.00,-46
Tb2IrCu,6.858,80.6,2.97,-51